# Polymorphs of Al3NO3 (calculated, ±1.1 kcal/mol)

a) R-3m, 62.9 Å³ per formula unit, relative energy 0.5 kcal/mol; a = 5.598 Å, c = 13.908 Å
   Al (0.333, 0.667, 0.535): 1 N at 1.81 Å, 3 O at 1.83 Å
   Al (0.000, 0.000, 0.500): 6 O at 1.92 Å
   Al (0.167, 0.833, 0.333): 2 N at 1.90 Å, 4 O at 1.96 Å
   N (0.667, 0.333, 0.595): 4 Al at 1.81–1.90 Å
   O (0.842, 0.158, 0.417): 4 Al at 1.83–1.96 Å

b) Pnma, 62.9 Å³ per formula unit, relative energy 0.0 kcal/mol; a = 5.642 Å, b = 5.593 Å, c = 7.968 Å
   Al (0.006, 0.750, 0.382): 1 N at 1.81 Å, 3 O at 1.83 Å
   Al (0.750, 0.750, 0.757): 1 N at 1.88 Å, 5 O at 1.93–1.95 Å
   Al (0.000, 0.000, 0.000): 2 N at 1.90 Å, 4 O at 1.95 Å
   N (0.772, 0.750, 0.992): 4 Al at 1.81–1.90 Å
   O (0.002, 0.986, 0.754): 4 Al at 1.83–1.96 Å
   O (0.240, 0.750, 0.988): 4 Al at 1.83–1.95 Å

* * *

# Lowest-energy products of mixtures of solids, 0 K

AlN + Zn: no products of lower energy found
Tm2Te3 + Ga: no products of lower energy found
SbI3 + CdI2: no products of lower energy found
Lu2S3 + Dy2S3: no products of lower energy found

* * *

# Reaction energies between solids at 0 K

2 AlN + Lu2O3 = Al2O3 + 2 LuN   21 ± 7 kcal/mol
2 Mg3N2 + 3 ZrBr4 = 6 MgBr2 + Zr3N4   -297 ± 20 kcal/mol
2 RbCl + BaBr2 = 2 RbBr + BaCl2   -5 ± 1.2 kcal/mol
3 BaO + 2 LuF3 = 3 BaF2 + Lu2O3   -128 ± 5 kcal/mol
2 KBr + BeI2 = 2 KI + BeBr2   -7 ± 1.2 kcal/mol
Cs2O + ZnF2 = 2 CsF + ZnO   -84 ± 2 kcal/mol
3 Ag2O + 2 LuN = 2 Ag3N + Lu2O3   -96 ± 10 kcal/mol
SrSe + BaBr2 = SrBr2 + BaSe   8 ± 3 kcal/mol
3 ZnTe + 2 GdN = Zn3N2 + Gd2Te3   51 ± 8 kcal/mol
3 Li2Se + Gd2Te3 = 3 Li2Te + Gd2Se3   -8 ± 10 kcal/mol

* * *

# Crystal structures (±0.03 eV/atom)

Na2LiAlTi3P6O24
Space group P1 (No. 1), 37 atoms in the conventional cell
Cell: a = 8.338 Å, b = 8.352 Å, c = 8.669 Å, α = 89.80 °, β = 61.38 °, γ = 60.16 °
Na ×1 at 0.0189 0.9992 0.0094; neighbours 6 O at 2.44–2.86 Å
Na ×1 at 0.9727 0.5372 0.5021; neighbours 6 O at 2.31–2.64 Å
Li ×1 at 0.4466 0.1487 0.3215; neighbours 4 O at 1.95–2.15 Å
Ti ×1 at 0.2941 0.3589 0.0585; neighbours 6 O at 1.85–2.05 Å
Ti ×1 at 0.2945 0.8530 0.5636; neighbours 6 O at 1.89–1.98 Å
Ti ×1 at 0.7084 0.6444 0.9322; neighbours 6 O at 1.88–1.96 Å
Al ×1 at 0.7088 0.1472 0.4408; neighbours 6 O at 1.83–1.99 Å
P ×1 at 0.7859 0.7541 0.2559; neighbours 4 O at 1.52 Å
P ×1 at 0.2123 0.0371 0.2492; neighbours 4 O at 1.50–1.54 Å
P ×1 at 0.5125 0.4530 0.2480; neighbours 4 O at 1.52–1.54 Å
P ×1 at 0.5023 0.5365 0.7470; neighbours 4 O at 1.50–1.54 Å
P ×1 at 0.7825 0.9679 0.7427; neighbours 4 O at 1.51–1.54 Å
P ×1 at 0.2188 0.2526 0.7349; neighbours 4 O at 1.52–1.54 Å
O ×1 at 0.7572 0.9503 0.2655; neighbours 1 P at 1.53 Å, 1 Al at 1.99 Å, 1 Li at 2.05 Å, 1 Na at 2.47 Å
O ×1 at 0.0028 0.5985 0.2325; neighbours 1 P at 1.52 Å, 1 Ti at 1.96 Å, 1 Na at 2.31 Å
O ×1 at 0.6011 0.7641 0.4327; neighbours 1 P at 1.53 Å, 1 Ti at 1.93 Å
O ×1 at 0.4133 0.8732 0.0682; neighbours 1 P at 1.54 Å, 1 Ti at 1.91 Å
O ×1 at 0.0147 0.0353 0.2960; neighbours 1 P at 1.50 Å, 1 Al at 1.88 Å, 1 Na at 2.48 Å
O ×1 at 0.1764 0.2319 0.2259; neighbours 1 P at 1.53 Å, 1 Ti at 1.96 Å, 1 Na at 2.64 Å
O ×1 at 0.6307 0.4862 0.0656; neighbours 1 P at 1.52 Å, 1 Ti at 1.90 Å
O ×1 at 0.3625 0.3960 0.2478; neighbours 1 P at 1.54 Å, 1 Li at 2.04 Å, 1 Ti at 2.05 Å, 1 Na at 2.48 Å
O ×1 at 0.6395 0.3557 0.5906; neighbours 1 P at 1.50 Å, 1 Al at 1.83 Å
O ×1 at 0.3217 0.7114 0.7344; neighbours 1 P at 1.54 Å, 1 Ti at 1.92 Å, 1 Na at 2.46 Å
O ×1 at 0.7811 0.7009 0.0900; neighbours 1 P at 1.53 Å, 1 Ti at 1.88 Å
O ×1 at 0.7433 0.9929 0.5892; neighbours 1 P at 1.51 Å, 1 Al at 1.84 Å
O ×1 at 0.2699 0.0128 0.3963; neighbours 1 P at 1.54 Å, 1 Ti at 1.98 Å, 1 Li at 2.15 Å
O ×1 at 0.2247 0.3051 0.9010; neighbours 1 P at 1.54 Å, 1 Ti at 1.85 Å
O ×1 at 0.6842 0.2865 0.2700; neighbours 1 P at 1.52 Å, 1 Al at 1.90 Å, 1 Na at 2.45 Å
O ×1 at 0.3609 0.6426 0.4067; neighbours 1 P at 1.53 Å, 1 Ti at 1.89 Å
O ×1 at 0.6512 0.5886 0.7519; neighbours 1 P at 1.52 Å, 1 Ti at 1.96 Å, 1 Na at 2.31 Å
O ×1 at 0.3755 0.5139 0.9352; neighbours 1 P at 1.54 Å, 1 Ti at 1.86 Å
O ×1 at 0.8241 0.7737 0.7699; neighbours 1 P at 1.52 Å, 1 Ti at 1.95 Å, 1 Na at 2.38 Å
O ×1 at 0.9840 0.9680 0.6997; neighbours 1 P at 1.54 Å, 1 Ti at 1.90 Å, 1 Na at 2.86 Å
O ×1 at 0.5852 0.1298 0.9266; neighbours 1 P at 1.54 Å, 1 Ti at 1.90 Å
O ×1 at 0.4073 0.2312 0.5548; neighbours 1 P at 1.52 Å, 1 Al at 1.91 Å, 1 Li at 1.95 Å
O ×1 at 0.0045 0.4145 0.7585; neighbours 1 P at 1.52 Å, 1 Ti at 1.95 Å, 1 Na at 2.52 Å
O ×1 at 0.2258 0.0661 0.7354; neighbours 1 P at 1.53 Å, 1 Ti at 1.98 Å, 1 Na at 2.44 Å
Volume 437.2 Å³ per formula unit, formation energy -2.840 eV/atom

---

Na2LiAlTi3P6O24
Space group P1 (No. 1), 37 atoms in the conventional cell
Cell: a = 8.348 Å, b = 8.359 Å, c = 8.663 Å, α = 61.43 °, β = 89.79 °, γ = 60.07 °
Na ×1 at 0.9976 0.9968 0.0125; neighbours 6 O at 2.37–2.74 Å
Na ×1 at 0.4599 0.0280 0.4970; neighbours 6 O at 2.31–2.64 Å
Li ×1 at 0.8484 0.5625 0.6765; neighbours 5 O at 1.97–2.43 Å
Ti ×1 at 0.6412 0.7054 0.9418; neighbours 6 O at 1.86–2.04 Å
Ti ×1 at 0.8536 0.2859 0.5600; neighbours 6 O at 1.84–2.06 Å
Ti ×1 at 0.3602 0.2879 0.0683; neighbours 6 O at 1.86–1.97 Å
Al ×1 at 0.1468 0.7003 0.4403; neighbours 6 O at 1.86–1.91 Å
P ×1 at 0.2522 0.2187 0.7406; neighbours 4 O at 1.50–1.55 Å
P ×1 at 0.9677 0.7758 0.7512; neighbours 4 O at 1.52 Å
P ×1 at 0.5340 0.5001 0.7471; neighbours 4 O at 1.50–1.55 Å
P ×1 at 0.4492 0.5090 0.2490; neighbours 4 O at 1.50–1.55 Å
P ×1 at 0.0354 0.2053 0.2513; neighbours 4 O at 1.50–1.55 Å
P ×1 at 0.7556 0.7824 0.2630; neighbours 4 O at 1.50–1.54 Å
O ×1 at 0.1277 0.5797 0.9336; neighbours 1 P at 1.52 Å, 1 Ti at 1.91 Å
O ×1 at 0.5097 0.3774 0.9345; neighbours 1 P at 1.53 Å, 1 Ti at 1.89 Å
O ×1 at 0.3077 0.2158 0.9109; neighbours 1 P at 1.53 Å, 1 Ti at 1.86 Å
O ×1 at 0.0550 0.2443 0.7371; neighbours 1 P at 1.55 Å, 1 Ti at 2.06 Å, 1 Li at 2.10 Å, 1 Na at 2.54 Å
O ×1 at 0.4049 0.9979 0.7676; neighbours 1 P at 1.53 Å, 1 Ti at 1.96 Å, 1 Na at 2.31 Å
O ×1 at 0.2408 0.4002 0.5659; neighbours 1 P at 1.50 Å, 1 Al at 1.88 Å
O ×1 at 0.9675 0.9759 0.7093; neighbours 1 P at 1.53 Å, 1 Ti at 1.91 Å, 1 Na at 2.74 Å
O ×1 at 0.7709 0.8165 0.7716; neighbours 1 P at 1.53 Å, 1 Ti at 1.97 Å, 1 Li at 2.43 Å, 1 Na at 2.64 Å
O ×1 at 0.5983 0.6435 0.7499; neighbours 1 P at 1.55 Å, 1 Ti at 2.04 Å, 1 Li at 2.05 Å, 1 Na at 2.46 Å
O ×1 at 0.6396 0.3648 0.4077; neighbours 1 P at 1.55 Å, 1 Ti at 1.84 Å
O ×1 at 0.2848 0.6812 0.2696; neighbours 1 P at 1.50 Å, 1 Al at 1.89 Å, 1 Na at 2.40 Å
O ×1 at 0.0076 0.2501 0.4064; neighbours 1 P at 1.55 Å, 1 Ti at 1.87 Å
O ×1 at 0.9918 0.7289 0.5999; neighbours 1 P at 1.52 Å, 1 Al at 1.91 Å, 1 Li at 2.14 Å
O ×1 at 0.7091 0.3204 0.7336; neighbours 1 P at 1.54 Å, 1 Ti at 1.96 Å, 1 Na at 2.50 Å
O ×1 at 0.3511 0.6450 0.5900; neighbours 1 P at 1.50 Å, 1 Al at 1.86 Å
O ×1 at 0.4097 0.3504 0.2488; neighbours 1 P at 1.52 Å, 1 Ti at 1.97 Å, 1 Na at 2.32 Å
O ×1 at 0.2290 0.1702 0.2288; neighbours 1 P at 1.52 Å, 1 Ti at 1.96 Å, 1 Na at 2.37 Å
O ×1 at 0.0327 0.0093 0.2960; neighbours 1 P at 1.50 Å, 1 Al at 1.90 Å, 1 Na at 2.53 Å
O ×1 at 0.7694 0.5965 0.4431; neighbours 1 P at 1.54 Å, 1 Li at 1.97 Å, 1 Ti at 1.98 Å
O ×1 at 0.5916 0.9959 0.2395; neighbours 1 P at 1.52 Å, 1 Ti at 1.93 Å, 1 Na at 2.55 Å
O ×1 at 0.9431 0.7674 0.2700; neighbours 1 P at 1.50 Å, 1 Al at 1.91 Å, 1 Na at 2.37 Å
O ×1 at 0.7026 0.7721 0.0991; neighbours 1 P at 1.54 Å, 1 Ti at 1.86 Å
O ×1 at 0.4843 0.6282 0.0670; neighbours 1 P at 1.53 Å, 1 Ti at 1.86 Å
O ×1 at 0.8703 0.4102 0.0714; neighbours 1 P at 1.54 Å, 1 Ti at 1.91 Å
Volume 437.7 Å³ per formula unit, formation energy -2.837 eV/atom

---

Na3Li2AlSi2O8
Space group Cmce (No. 64), 128 atoms in the conventional cell
Cell: a = 13.987 Å, b = 14.604 Å, c = 7.070 Å
Na ×8 at 0.8786 0.5000 0.5000; neighbours 6 O at 2.23–2.63 Å
Na ×8 at 0.2500 0.6512 0.2500; neighbours 6 O at 2.34–2.84 Å
Na ×8 at 0.5000 0.1354 0.7484; neighbours 6 O at 2.20–2.77 Å
Li ×16 at 0.4059 0.7420 0.0131; neighbours 4 O at 1.88–2.10 Å
Al ×8 at 0.8372 0.5000 0.0000; neighbours 4 O at 1.74–1.76 Å
Si ×8 at 0.5000 0.9021 0.7840; neighbours 4 O at 1.59–1.66 Å
Si ×8 at 0.7500 0.3448 0.2500; neighbours 4 O at 1.61–1.66 Å
O ×8 at 0.5000 0.8289 0.9496; neighbours 1 Si at 1.59 Å, 2 Li at 1.88 Å, 1 Na at 2.20 Å
O ×8 at 0.5000 0.8666 0.5682; neighbours 1 Si at 1.61 Å, 2 Li at 2.10 Å, 3 Na at 2.24–2.63 Å
O ×16 at 0.9058 0.4709 0.8044; neighbours 1 Si at 1.66 Å, 1 Al at 1.74 Å, 3 Na at 2.23–2.84 Å
O ×16 at 0.7420 0.4115 0.4391; neighbours 1 Si at 1.66 Å, 1 Al at 1.76 Å, 2 Na at 2.35–2.38 Å
O ×16 at 0.3452 0.7830 0.2651; neighbours 1 Si at 1.61 Å, 2 Li at 1.98–2.06 Å, 2 Na at 2.34–2.47 Å
Volume 180.5 Å³ per formula unit, formation energy -2.823 eV/atom

---

Na2Li5Al7Si29O72
Space group P1 (No. 1), 115 atoms in the conventional cell
Cell: a = 9.270 Å, b = 9.339 Å, c = 27.690 Å, α = 92.73 °, β = 92.87 °, γ = 93.56 °
Na: neighbours 3 O at 2.26–2.77 Å
Li: neighbours 3 O at 1.81–2.12 Å
Al: neighbours 4 O at 1.68–1.84 Å
Si: neighbours 4 O at 1.55–1.70 Å
O: neighbours 0 to 2 Si at 1.55–1.70 Å, 0 to 2 Al at 1.68–1.84 Å, 0 to 1 Na at 2.26–2.77 Å, 0 to 1 Li at 1.81–2.12 Å
Volume 2386.4 Å³ per formula unit, formation energy -3.102 eV/atom

* * *

# Polymorphs of NaMg16Al12 (±7 meV/atom)

A) R3m, 580.4 Å³ per formula unit, energy above the lowest 1 meV/atom; a = 14.932 Å, c = 9.017 Å
   Na: 7 Mg at 3.02–3.53 Å, 9 Al at 3.19–3.40 Å
   Mg: 3 to 7 Mg at 3.04–3.49 Å, 5 to 12 Al at 2.85–3.22 Å, 0 to 1 Na at 3.02–3.53 Å
   Al: 3 Al at 2.67–2.79 Å, 7 to 8 Mg at 2.85–3.22 Å, 0 to 1 Na at 3.19–3.40 Å
B) Cm, 581.7 Å³ per formula unit, energy above the lowest 13 meV/atom; a = 10.536 Å, b = 14.822 Å, c = 9.112 Å, β = 125.2 °
   Na: 5 Al at 2.97–3.16 Å, 8 Mg at 3.06–3.61 Å
   Mg: 5 to 12 Al at 2.88–3.24 Å, 3 to 7 Mg at 3.04–3.52 Å, 0 to 1 Na at 3.06–3.61 Å
   Al: 3 Al at 2.69–2.77 Å, 7 to 8 Mg at 2.88–3.24 Å, 0 to 1 Na at 2.97–3.16 Å
C) I-43m, 579.3 Å³ per formula unit, energy above the lowest 0 meV/atom; a = 10.503 Å
   Na: 4 Mg at 3.15 Å, 12 Al at 3.22 Å
   Mg: 3 to 7 Mg at 3.04–3.15 Å, 5 to 6 Al at 2.86–3.15 Å, 0 to 1 Na at 3.15 Å
   Al: 3 Al at 2.71–2.78 Å, 7 Mg at 2.86–3.15 Å, 1 Na at 3.22 Å

* * *

# Polymorphs of NaAl11O17 (±4 kcal/mol)

1) R3m, 303.2 Å³ per formula unit, relative energy 1.8 kcal/mol
   Na: 4 O at 2.59–2.68 Å
   Al: 4 to 6 O at 1.68–2.03 Å
   O: 2 to 4 Al at 1.68–2.03 Å, 0 to 1 Na at 2.59–2.68 Å

2) P6_3/mmc, 303.1 Å³ per formula unit, relative energy 0.0 kcal/mol
   Na: 6 O at 2.83 Å
   Al: 4 to 6 O at 1.68–2.03 Å
   O: 2 to 4 Al at 1.68–2.03 Å, 0 to 1 Na at 2.83 Å

3) P6_3/mmc, 303.2 Å³ per formula unit, relative energy 5.6 kcal/mol
   Na: 2 O at 2.39 Å
   Al: 4 to 6 O at 1.69–2.02 Å
   O: 2 to 4 Al at 1.69–2.02 Å, 0 to 1 Na at 2.39 Å

4) Cm, 303.2 Å³ per formula unit, relative energy 1.8 kcal/mol
   Na: 4 O at 2.59–2.68 Å
   Al: 4 to 6 O at 1.68–2.03 Å
   O: 2 to 4 Al at 1.68–2.03 Å, 0 to 1 Na at 2.59–2.68 Å

* * *

# Polymorphs of NaAlS2O19 (±7 meV/atom)

A) P1, 317.4 Å³ per formula unit, relative energy 15 meV/atom; a = 7.227 Å, b = 8.713 Å, c = 10.754 Å, α = 83.3 °, β = 70.8 °, γ = 88.7 °
   Na: 6 to 7 O at 2.27–2.90 Å
   Al: 4 O at 1.76–1.77 Å
   S: 4 O at 1.42–1.61 Å
   O: 0 to 2 O at 1.20–1.53 Å, 0 to 1 S at 1.42–1.61 Å, 0 to 2 Na at 2.27–2.90 Å, 0 to 1 Al at 1.76–1.77 Å

B) P1, 323.6 Å³ per formula unit, relative energy 0 meV/atom; a = 7.866 Å, b = 8.507 Å, c = 10.495 Å, α = 76.4 °, β = 71.8 °, γ = 89.5 °
   Na: 6 to 7 O at 2.23–2.75 Å
   Al: 4 O at 1.76–1.79 Å
   S: 4 O at 1.41–1.62 Å
   O: 0 to 1 S at 1.41–1.62 Å, 0 to 1 Al at 1.76–1.79 Å, 0 to 2 Na at 2.23–2.75 Å, 0 to 2 O at 1.20–1.49 Å